ZrCl polymorphs (calculated, ±1.3 kJ/mol)

A) R-3m, 44.5 Å³ per formula unit, relative energy 0.0 kJ/mol
   Zr: 3 Cl at 2.62 Å
   Cl: 3 Zr at 2.62 Å

B) P-3m1, 43.6 Å³ per formula unit, relative energy 15.0 kJ/mol
   Zr: 3 Cl at 2.62 Å
   Cl: 3 Zr at 2.62 Å


Mixtures of solids and their lowest-energy products at 0 K

ZrCl4 + OsCl4: no products of lower energy found
3 HgBr2 + 2 In ⟶ 3 Hg + 2 InBr3   -274 ± 20 kJ/mol


Zr–Cl compounds (±3 kJ/mol per atom of the compound)

- ZrCl: Cl per Zr 1.00, formation energy per Zr -290 kJ/mol, formation energy per Cl -290 kJ/mol
- ZrCl2: Cl per Zr 2.00, formation energy per Zr -557 kJ/mol, formation energy per Cl -279 kJ/mol
- ZrCl3: Cl per Zr 3.00, formation energy per Zr -775 kJ/mol, formation energy per Cl -258 kJ/mol
- ZrCl4: Cl per Zr 4.00, formation energy per Zr -988 kJ/mol, formation energy per Cl -247 kJ/mol

2 ZrCl + Cl2 → 2 ZrCl2: -534 ± 11 kJ/mol, or -267 per Cl
2 ZrCl2 + Cl2 -> 2 ZrCl3: -435 ± 15 kJ/mol, or -218 per Cl
2 ZrCl3 + Cl2 → 2 ZrCl4: -428 ± 19 kJ/mol, or -214 per Cl